Relaxed crystal structures (calculated, ±5 kJ/mol per atom)

### Al4HSi2O9F3
Space group P2_1 (No. 4), 38 atoms in the conventional cell
Cell: a = 8.360 Å, b = 4.639 Å, c = 8.811 Å, β = 90.03 °
Al ×2 at 0.0827 0.9034 0.6184; neighbours 2 F at 1.79 Å, 4 O at 1.88–1.90 Å
Al ×2 at 0.4183 0.9043 0.6190; neighbours 2 F at 1.79 Å, 4 O at 1.88–1.90 Å
Al ×2 at 0.4199 0.5969 0.1180; neighbours 6 O at 1.81–1.94 Å
Al ×2 at 0.0821 0.5900 0.1202; neighbours 2 F at 1.79 Å, 4 O at 1.88–1.91 Å
Si ×2 at 0.7502 0.8994 0.1927; neighbours 4 O at 1.63–1.66 Å
Si ×2 at 0.7509 0.5998 0.6887; neighbours 4 O at 1.64 Å
H ×2 at 0.6598 0.5305 0.9897; neighbours 1 O at 0.96 Å
O ×2 at 0.7517 0.9402 0.0061; neighbours 1 Si at 1.66 Å, 2 Al at 1.91–1.94 Å
O ×2 at 0.4329 0.9110 0.9972; neighbours 1 H at 0.96 Å, 2 Al at 1.81 Å
O ×2 at 0.2472 0.7938 0.2188; neighbours 1 Si at 1.64 Å, 2 Al at 1.88–1.93 Å
O ×2 at 0.5943 0.7901 0.7376; neighbours 1 Si at 1.64 Å, 2 Al at 1.88–1.91 Å
O ×2 at 0.9089 0.7863 0.7383; neighbours 1 Si at 1.64 Å, 2 Al at 1.88 Å
O ×2 at 0.5929 0.7150 0.2445; neighbours 1 Si at 1.63 Å, 2 Al at 1.88–1.91 Å
O ×2 at 0.9085 0.7105 0.2397; neighbours 1 Si at 1.64 Å, 2 Al at 1.88–1.90 Å
O ×2 at 0.2492 0.7071 0.7187; neighbours 1 Si at 1.63 Å, 2 Al at 1.88–1.90 Å
O ×2 at 0.7505 0.5401 0.5057; neighbours 1 Si at 1.64 Å, 2 Al at 1.88 Å
F ×2 at 0.0591 0.8921 0.9949; neighbours 2 Al at 1.79 Å
F ×2 at 0.0571 0.5968 0.4978; neighbours 2 Al at 1.79 Å
F ×2 at 0.4430 0.5977 0.4988; neighbours 2 Al at 1.79 Å
Volume 170.9 Å³ per formula unit, formation energy -6118 kJ/mol

### CaWP2O7
Space group P-1 (No. 2), 22 atoms in the conventional cell
Cell: a = 5.780 Å, b = 6.462 Å, c = 7.826 Å, α = 83.22 °, β = 84.66 °, γ = 65.10 °
Ca ×2 at 0.2889 0.6754 0.6756; neighbours 7 O at 2.27–2.77 Å
P ×2 at 0.1625 0.6444 0.1260; neighbours 4 O at 1.51–1.59 Å
P ×2 at 0.2280 0.2229 0.5920; neighbours 4 O at 1.49–1.62 Å
W ×2 at 0.3659 0.0723 0.1134; neighbours 4 O at 2.08–2.17 Å, 1 W at 2.26 Å
O ×2 at 0.0290 0.7380 0.9559; neighbours 1 P at 1.53 Å, 1 W at 2.17 Å, 1 Ca at 2.51 Å
O ×2 at 0.2578 0.8022 0.1926; neighbours 1 P at 1.51 Å, 1 W at 2.10 Å
O ×2 at 0.3722 0.4018 0.1209; neighbours 1 P at 1.53 Å, 1 W at 2.15 Å, 1 Ca at 2.49 Å
O ×2 at 0.6126 0.6478 0.4696; neighbours 1 P at 1.50 Å, 2 Ca at 2.31 Å
O ×2 at 0.0830 0.1849 0.4608; neighbours 1 P at 1.49 Å, 1 Ca at 2.27 Å
O ×2 at 0.0408 0.3868 0.7345; neighbours 2 P at 1.59–1.62 Å, 1 Ca at 2.77 Å
O ×2 at 0.6278 0.0036 0.3006; neighbours 1 P at 1.54 Å, 1 W at 2.08 Å, 1 Ca at 2.35 Å
Volume 131.5 Å³ per formula unit, formation energy -2649 kJ/mol

* * *

Relaxed crystal structures (±0.05 eV/atom)

### ZnVSi2O6
Space group C2/c (No. 15), 40 atoms in the conventional cell
Cell: a = 9.681 Å, b = 9.144 Å, c = 5.299 Å, β = 109.89 °
V ×4 at 0.5000 0.5945 0.2500
Zn ×4 at 0.5000 0.7412 0.7500
Si ×8 at 0.6953 0.9149 0.2255
O ×8 at 0.6423 0.9748 0.4676
O ×8 at 0.6185 0.7599 0.1241
O ×8 at 0.8740 0.0857 0.8385
Volume 110.3 Å³ per formula unit, formation energy -2.711 eV/atom

### Dy3Mn3Ga2Si
Space group P-62m (No. 189), 9 atoms in the conventional cell
Cell: a = 7.096 Å, c = 4.099 Å
Dy ×3 at 0.0000 0.5867 0.5000
Mn ×3 at 0.7656 0.7656 0.0000
Ga ×2 at 0.6667 0.3333 0.0000
Si ×1 at 0.0000 0.0000 0.5000
Volume 178.8 Å³ per formula unit, formation energy -0.485 eV/atom
Same arrangement of atoms: Er3Mn3Ga2Si, Y3NiAl3Ge2, Er3NiAl3Ge2, Lu3Mn3Ga2Si